# Median bond lengths in relaxed crystals (calculated)

| bond | neighbours | average length, median (Å) | average length, middle 80% (Å) | crystals | example |
| --- | --- | --- | --- | --- | --- |
| Ti(IV)–F | 6 | 1.86 | 1.85–1.87 | 17 | YTi3F15 |